# Relaxed crystal structure (calculated, ±4 kJ/mol per atom)

UCO5
Space group Imm2 (No. 44), 14 atoms in the conventional cell
Cell: a = 4.825 Å, b = 9.111 Å, c = 4.293 Å
U ×2 at 0.5000 0.5000 0.5043
C ×2 at 0.5000 0.0000 0.6195
O ×4 at 0.0000 0.8065 0.0025
O ×2 at 0.5000 0.0000 0.9206
O ×4 at 0.7366 0.0000 0.4906
Volume 94.4 Å³ per formula unit, formation energy -1714 kJ/mol


# Relaxed crystal structures

UC2O6
Space group C2/c (No. 15), 72 atoms in the conventional cell
Cell: a = 12.635 Å, b = 9.322 Å, c = 9.641 Å, β = 99.14 °
U ×8 at 0.2075 0.8493 0.2194
C ×8 at 0.4428 0.9438 0.4333
C ×8 at 0.4666 0.0959 0.4597
O ×8 at 0.3743 0.8785 0.3500
O ×8 at 0.5747 0.2095 0.0908
O ×8 at 0.7913 0.0998 0.2384
O ×8 at 0.1122 0.0712 0.1934
O ×8 at 0.6525 0.3122 0.3730
O ×8 at 0.2611 0.8916 0.0654
Volume 140.1 Å³ per formula unit, formation energy -1318 kJ/mol

UC2O9
Space group P2_1/c (No. 14), 48 atoms in the conventional cell
Cell: a = 5.383 Å, b = 15.737 Å, c = 9.021 Å, β = 107.45 °
U ×4 at 0.3359 0.3905 0.2385
C ×4 at 0.5055 0.5397 0.0503
C ×4 at 0.1233 0.4042 0.5909
O ×4 at 0.6701 0.3862 0.3515
O ×4 at 0.9997 0.4033 0.1391
O ×4 at 0.4426 0.5294 0.1725
O ×4 at 0.4217 0.3930 0.9964
O ×4 at 0.0017 0.4105 0.6754
O ×4 at 0.7530 0.5984 0.4958
O ×4 at 0.3256 0.2576 0.2115
O ×4 at 0.7727 0.2835 0.8765
O ×4 at 0.3723 0.7088 0.2535
Volume 182.3 Å³ per formula unit, formation energy -1737 kJ/mol